# Crystal structures (computed, from a machine-learned potential, ±1.2 kcal/mol per atom)

TbCu2Ge2
Space group I4/mmm (No. 139), 10 atoms in the conventional cell
Cell: a = 4.024 Å, c = 10.228 Å
Tb ×2; neighbours 10 Ge at 3.10–3.90 Å, 8 Cu at 3.25 Å, 4 Tb at 4.02 Å
Cu ×4; neighbours 4 Ge at 2.42 Å, 4 Cu at 2.85 Å, 4 Tb at 3.25 Å
Ge ×4; neighbours 4 Cu at 2.42 Å, 1 Ge at 2.44 Å, 5 Tb at 3.10–3.90 Å
Volume 82.8 Å³ per formula unit, formation energy -69 kcal/mol

Li2Co2TiO5
Space group C2/c (No. 15), 40 atoms in the conventional cell
Cell: a = 5.008 Å, b = 14.753 Å, c = 5.033 Å, β = 108.47 °
Li ×4; neighbours 6 O at 2.04–2.10 Å
Li ×4; neighbours 6 O at 2.04–2.16 Å
Ti ×4; neighbours 6 O at 1.92–2.12 Å
Co ×4; neighbours 6 O at 2.05–2.16 Å
Co ×4; neighbours 6 O at 2.04–2.17 Å
O ×8; neighbours 1 Ti at 1.92 Å, 3 Li at 2.05–2.10 Å, 2 Co at 2.08–2.16 Å
O ×4; neighbours 2 Li at 2.04 Å, 2 Co at 2.05 Å, 2 Ti at 2.12 Å
O ×8; neighbours 1 Ti at 1.95 Å, 2 Li at 2.04–2.16 Å, 3 Co at 2.04–2.17 Å
Volume 88.2 Å³ per formula unit, formation energy -505 kcal/mol

HgWO4
Space group P2_1/c (No. 14), 48 atoms in the conventional cell
Cell: a = 6.622 Å, b = 7.333 Å, c = 13.929 Å, β = 117.04 °
Hg ×4; neighbours 8 O at 2.29–2.78 Å
Hg ×4; neighbours 5 O at 2.09–2.73 Å
W ×4; neighbours 6 O at 1.77–2.28 Å
W ×4; neighbours 6 O at 1.73–2.28 Å
O ×4; neighbours 1 W at 1.84 Å, 2 Hg at 2.09–2.69 Å
O ×4; neighbours 1 W at 1.81 Å, 2 Hg at 2.30–2.52 Å
O ×4; neighbours 2 W at 1.90–2.11 Å, 2 Hg at 2.45–2.72 Å
O ×4; neighbours 1 W at 1.77 Å, 1 Hg at 2.29 Å
O ×4; neighbours 2 W at 1.90–1.98 Å, 2 Hg at 2.53–2.73 Å
O ×4; neighbours 1 W at 1.73 Å, 1 Hg at 2.56 Å
O ×4; neighbours 2 W at 1.78–2.28 Å, 1 Hg at 2.78 Å
O ×4; neighbours 2 W at 2.09–2.28 Å, 2 Hg at 2.10–2.36 Å
Volume 75.3 Å³ per formula unit, formation energy -221 kcal/mol

MgBiF5
Space group P2_1/c (No. 14), 28 atoms in the conventional cell
Cell: a = 4.894 Å, b = 9.750 Å, c = 8.229 Å, β = 95.60 °
Mg ×4; neighbours 6 F at 1.91–2.03 Å
Bi ×4; neighbours 6 F at 2.13–2.75 Å
F ×4; neighbours 1 Mg at 1.93 Å, 1 Bi at 2.26 Å
F ×4; neighbours 2 Mg at 1.99–2.03 Å, 1 Bi at 2.22 Å
F ×4; neighbours 1 Mg at 1.99 Å, 1 Bi at 2.22 Å
F ×4; neighbours 1 Mg at 1.91 Å, 1 Bi at 2.13 Å
F ×4; neighbours 1 Mg at 2.03 Å, 2 Bi at 2.16–2.75 Å
Volume 97.7 Å³ per formula unit, formation energy -476 kcal/mol

Tl2Nb6VCl18
Space group R-3 (No. 148), 81 atoms in the conventional cell
Cell: a = 9.068 Å, c = 25.045 Å
Nb ×18; neighbours 5 Cl at 2.44–2.62 Å
Tl ×6; neighbours 12 Cl at 3.39–3.43 Å
V ×3; neighbours 6 Cl at 2.53 Å
Cl ×18; neighbours 2 Nb at 2.44 Å, 1 Tl at 3.41 Å
Cl ×18; neighbours 2 Nb at 2.45 Å, 2 Tl at 3.39–3.43 Å
Cl ×18; neighbours 1 V at 2.53 Å, 1 Nb at 2.62 Å, 1 Tl at 3.42 Å
Volume 594.6 Å³ per formula unit, formation energy -908 kcal/mol

CaCeRh2
Space group Fm-3m (No. 225), 16 atoms in the conventional cell
Cell: a = 6.866 Å
Ca ×4; neighbours 8 Rh at 2.97 Å, 6 Ce at 3.43 Å
Ce ×4; neighbours 8 Rh at 2.97 Å, 6 Ca at 3.43 Å, 12 Ce at 4.86 Å
Rh ×8; neighbours 4 Ce at 2.97 Å, 4 Ca at 2.97 Å, 6 Rh at 3.43 Å
Volume 80.9 Å³ per formula unit, formation energy -46 kcal/mol

Mg3In
Space group R-3m (No. 166), 12 atoms in the conventional cell
Cell: a = 3.257 Å, c = 30.115 Å
Mg ×6; neighbours 3 In at 3.10 Å, 9 Mg at 3.17–3.26 Å
Mg ×3; neighbours 12 Mg at 3.17–3.26 Å
In ×3; neighbours 6 Mg at 3.10 Å, 6 In at 3.26 Å
Volume 92.2 Å³ per formula unit, formation energy -3 kcal/mol

LaAs2
Space group P2_1/c (No. 14), 12 atoms in the conventional cell
Cell: a = 4.201 Å, b = 6.896 Å, c = 10.626 Å, β = 106.59 °
La ×4; neighbours 10 As at 3.04–4.03 Å, 6 La at 4.12–4.64 Å
As ×4; neighbours 1 As at 2.48 Å, 5 La at 3.04–3.23 Å
As ×4; neighbours 2 As at 2.48–2.50 Å, 5 La at 3.13–4.03 Å
Volume 73.7 Å³ per formula unit, formation energy -84 kcal/mol